## Ta6Cr3E3C2 in Imm2 (No. 44): E = Fe, Co, Ni and Cu (calculated, ±5 kJ/mol per atom)

compound: Ta6Cr3Fe3C2, Ta6Cr3Co3C2, Ta6Cr3Ni3C2, Ta6Cr3Cu3C2
a (Å): 8.055, 8.033, 8.023, 8.095
b (Å): 8.073, 8.052, 8.067, 8.105
c (Å): 11.413, 11.385, 11.411, 11.469
volume per formula unit (Å³): 185.6, 184.1, 184.6, 188.1
formation energy (kJ/mol): -467, -511, -513, -325